Crystal structures of Li2MgBr4 (computed, ±7 meV/atom)

1) Imma, 157.8 Å³ per formula unit, energy above the lowest 53 meV/atom; a = 7.782 Å, b = 7.801 Å, c = 10.397 Å
   Li (0.500, 0.500, 0.000): 6 Br at 2.62–2.80 Å
   Li (0.250, 0.750, 0.750): 6 Br at 2.67 Å
   Mg (0.500, 0.500, 0.500): 6 Br at 2.59–2.71 Å
   Br (0.000, 0.514, 0.752): 1 Mg at 2.59 Å, 3 Li at 2.62–2.68 Å
   Br (0.758, 0.750, 0.007): 3 Li at 2.67–2.80 Å, 2 Mg at 2.71 Å
2) Cmmm, 159.2 Å³ per formula unit, energy above the lowest 0 meV/atom; a = 7.677 Å, b = 10.860 Å, c = 3.820 Å
   Li (0.750, 0.750, 0.500): 6 Br at 2.71 Å
   Mg (0.500, 0.000, 0.000): 6 Br at 2.65 Å
   Br (0.259, 0.000, 0.500): 2 Mg at 2.66 Å, 2 Li at 2.72 Å
   Br (0.000, 0.744, 0.000): 1 Mg at 2.65 Å, 4 Li at 2.71 Å
3) P4_322, 159.3 Å³ per formula unit, energy above the lowest 17 meV/atom; a = 7.658 Å, c = 10.862 Å
   Li (0.000, 0.248, 0.000): 6 Br at 2.65–2.75 Å
   Li (0.000, 0.251, 0.500): 6 Br at 2.66–2.78 Å
   Mg (0.500, 0.251, 0.500): 6 Br at 2.62–2.68 Å
   Br (0.505, 0.250, 0.259): 2 Mg at 2.62–2.68 Å, 2 Li at 2.68–2.75 Å
   Br (0.991, 0.249, 0.244): 4 Li at 2.65–2.78 Å, 1 Mg at 2.67 Å


Mixtures of solids and their lowest-energy products at 0 K

MgBr2 + HfBr4: no products of lower energy found

Eu2O3 + 2 La = 2 Eu + La2O3
Formation energies (kcal/mol): Eu2O3 −398; La 0; Eu 0; La2O3 −428.
ΔE = 2×(0) + 1×(−428) − 1×(−398) − 2×(0) = −30 ± 3 kcal/mol


MgBr2 + SiBr4: no products of lower energy found
PdSe + MnSe: no products of lower energy found
4 NbBr5 + 5 Th -> 4 Nb + 5 ThBr4   -2591 ± 60 kJ/mol
CaCl2 + LaCl3: no products of lower energy found
SnF4 + HF: no products of lower energy found
Nd2Te3 + NiTe: no products of lower energy found